## Relaxed crystal structure (computed, ±0.07 eV per atom)

UH12Cl3O6
Space group P2/c (No. 13), 44 atoms in the conventional cell
Cell: a = 8.009 Å, b = 6.583 Å, c = 12.213 Å, β = 127.48 °
U ×2; neighbours 6 O at 2.49–2.51 Å, 2 Cl at 2.84 Å
H ×4; neighbours 1 O at 0.97 Å
H ×4; neighbours 1 O at 0.97 Å
H ×4; neighbours 1 O at 0.98 Å
H ×4; neighbours 1 O at 0.97 Å
H ×4; neighbours 1 O at 0.98 Å
H ×4; neighbours 1 O at 0.97 Å
Cl ×4; neighbours 1 U at 2.84 Å
Cl ×2
O ×4; neighbours 2 H at 0.97 Å, 1 U at 2.50 Å
O ×4; neighbours 2 H at 0.97 Å, 1 U at 2.49 Å
O ×4; neighbours 2 H at 0.97 Å, 1 U at 2.51 Å
Volume 255.5 Å³ per formula unit, formation energy -29.65 eV per formula unit

## Relaxed crystal structures (±1.2 kcal/mol per atom)

### TbSi
Space group Pnma (No. 62), 8 atoms in the conventional cell
Cell: a = 7.874 Å, b = 3.840 Å, c = 5.676 Å
Tb ×4 at 0.6794 0.2500 0.3843
Si ×4 at 0.5372 0.2500 0.8728
Volume 42.9 Å³ per formula unit, formation energy -41 kcal/mol

### KCu3Ho2Se5
Space group Cmcm (No. 63), 44 atoms in the conventional cell
Cell: a = 4.094 Å, b = 14.234 Å, c = 16.757 Å
K ×4 at 0.5000 0.0627 0.2500
Ho ×8 at 0.5000 0.1907 0.5944
Cu ×4 at 0.0000 0.1592 0.7500
Cu ×8 at 0.5000 0.4150 0.5292
Se ×8 at 0.0000 0.0581 0.6201
Se ×4 at 0.5000 0.2524 0.7500
Se ×8 at 0.5000 0.1674 0.4283
Volume 244.1 Å³ per formula unit, formation energy -347 kcal/mol

### Al2NbSe2Cl8
Space group P2_1/c (No. 14), 52 atoms in the conventional cell
Cell: a = 8.862 Å, b = 9.817 Å, c = 18.022 Å, β = 116.78 °
Nb ×4 at 0.5886 0.6079 0.0587
Al ×4 at 0.9016 0.8548 0.0831
Al ×4 at 0.5725 0.7346 0.2413
Se ×4 at 0.2914 0.5155 0.0316
Se ×4 at 0.7006 0.3583 0.0729
Cl ×4 at 0.9028 0.0298 0.1487
Cl ×4 at 0.0810 0.8332 0.0387
Cl ×4 at 0.9050 0.6710 0.1531
Cl ×4 at 0.6443 0.8170 0.9835
Cl ×4 at 0.7800 0.8358 0.3337
Cl ×4 at 0.6465 0.5378 0.2096
Cl ×4 at 0.3643 0.6960 0.2640
Cl ×4 at 0.5090 0.8254 0.1200
Volume 349.9 Å³ per formula unit, formation energy -463 kcal/mol

### LuTiTaO6
Space group P2_1/c (No. 14), 36 atoms in the conventional cell
Cell: a = 5.127 Å, b = 14.502 Å, c = 5.486 Å, β = 90.18 °
Lu ×4 at 0.7459 0.0003 0.2326
Ta ×4 at 0.8220 0.3322 0.1785
Ti ×4 at 0.3165 0.1642 0.3114
O ×4 at 0.4201 0.0862 0.0859
O ×4 at 0.9201 0.4162 0.4128
O ×4 at 0.1458 0.2591 0.1298
O ×4 at 0.6481 0.2390 0.3671
O ×4 at 0.9688 0.9091 0.5700
O ×4 at 0.4690 0.5908 0.9389
Volume 102.0 Å³ per formula unit, formation energy -722 kcal/mol

### NaMg14Fe
Space group P-6m2 (No. 187), 16 atoms in the conventional cell
Cell: a = 6.341 Å, c = 10.172 Å
Na ×1 at 0.6667 0.3333 0.5000
Mg ×3 at 0.6618 0.8309 0.0000
Mg ×3 at 0.6722 0.8361 0.5000
Mg ×6 at 0.8299 0.1701 0.2361
Mg ×2 at 0.3333 0.6667 0.2551
Fe ×1 at 0.6667 0.3333 0.0000
Volume 354.2 Å³ per formula unit, formation energy 37 kcal/mol

### ScVO2
Space group I4_1/amd (No. 141), 32 atoms in the conventional cell, origin choice 2
Cell: a = 5.841 Å, c = 10.621 Å
Sc ×8 at 0.5000 0.0000 0.0000
V ×8 at 0.0000 0.5000 0.0000
O ×16 at 0.2430 0.2500 0.0459
Volume 45.3 Å³ per formula unit, formation energy -238 kcal/mol